# Crystal structure (calculated, from a machine-learned potential, ±0.05 eV per atom)

### Pr8CoGa3
Space group P6_3mc (No. 186), 24 atoms in the conventional cell
Cell: a = 10.373 Å, c = 6.849 Å
Pr ×6 at 0.8293 0.6586 0.4976; neighbours 1 Co at 2.95 Å, 4 Ga at 3.02–3.67 Å, 13 Pr at 3.34–5.06 Å
Pr ×2 at 0.6667 0.3333 0.1641; neighbours 2 Co at 2.72–4.13 Å, 3 Ga at 3.16 Å, 12 Pr at 3.51–4.88 Å
Pr ×6 at 0.5346 0.0691 0.7874; neighbours 2 Co at 2.84–4.07 Å, 4 Ga at 3.23–3.79 Å, 11 Pr at 3.34–4.88 Å
Pr ×2 at 0.0000 0.0000 0.7844; neighbours 8 Pr at 3.40–3.64 Å, 6 Ga at 3.41 Å
Ga ×6 at 0.8353 0.6706 0.0329; neighbours 11 Pr at 3.02–3.79 Å
Co ×2 at 0.6667 0.3333 0.5607; neighbours 11 Pr at 2.72–4.13 Å
Volume 319.1 Å³ per formula unit, formation energy -4.74 eV per formula unit